Crystal structures of CoDy2MnO6 (calculated, machine-learned potential, ±7 meV/atom)

a) P2_1/c, 109.1 Å³ per formula unit, energy above the lowest 0 meV/atom; a = 5.223 Å, b = 5.592 Å, c = 9.085 Å, β = 124.7 °
   Dy (0.229, 0.574, 0.249): 9 O at 2.24–3.14 Å
   Mn (0.500, 0.500, 0.000): 6 O at 1.90–1.93 Å
   Co (0.000, 0.500, 0.500): 6 O at 2.03–2.09 Å
   O (0.149, 0.817, 0.448): 1 Mn at 1.91 Å, 1 Co at 2.09 Å, 3 Dy at 2.27–2.60 Å
   O (0.265, 0.208, 0.942): 1 Mn at 1.93 Å, 1 Co at 2.09 Å, 3 Dy at 2.28–2.64 Å
   O (0.368, 0.962, 0.258): 1 Mn at 1.90 Å, 1 Co at 2.03 Å, 3 Dy at 2.24–3.14 Å

b) P2_1/c, 106.4 Å³ per formula unit, energy above the lowest 29 meV/atom; a = 5.220 Å, b = 5.583 Å, c = 8.917 Å, β = 125.0 °
   Dy (0.230, 0.426, 0.249): 9 O at 2.25–3.10 Å
   Mn (0.500, 0.500, 0.000): 6 O at 1.90–2.06 Å
   Co (0.000, 0.500, 0.500): 6 O at 1.92–1.97 Å
   O (0.136, 0.200, 0.450): 1 Co at 1.97 Å, 1 Mn at 2.02 Å, 3 Dy at 2.29–2.53 Å
   O (0.250, 0.811, 0.948): 1 Co at 1.93 Å, 1 Mn at 2.06 Å, 3 Dy at 2.26–2.58 Å
   O (0.353, 0.032, 0.251): 1 Mn at 1.90 Å, 1 Co at 1.92 Å, 3 Dy at 2.25–3.10 Å

* * *

Crystal structures of CoEu2O4 (±5 kJ/mol)

1) I4/mmm, 84.7 Å³ per formula unit, energy above the lowest 28.1 kJ/mol; a = 3.728 Å, c = 12.191 Å
   Eu (0.000, 0.000, 0.362): 9 O at 2.22–2.69 Å
   Co (0.500, 0.500, 0.500): 6 O at 1.86–2.19 Å
   O (0.000, 0.000, 0.180): 1 Co at 2.19 Å, 5 Eu at 2.22–2.69 Å
   O (0.500, 0.000, 0.500): 2 Co at 1.86 Å, 4 Eu at 2.51 Å
2) P2_1/c, 93.4 Å³ per formula unit, energy above the lowest 0.0 kJ/mol; a = 5.810 Å, b = 6.974 Å, c = 10.055 Å, β = 113.6 °
   Eu (0.011, 0.004, 0.696): 8 O at 2.32–3.11 Å
   Eu (0.717, 0.364, 0.439): 7 O at 2.24–2.93 Å
   Co (0.621, 0.791, 0.413): 4 O at 1.90–2.02 Å
   O (0.886, 0.647, 0.371): 1 Co at 2.02 Å, 4 Eu at 2.34–2.66 Å
   O (0.729, 0.275, 0.217): 1 Co at 1.93 Å, 4 Eu at 2.32–2.93 Å
   O (0.305, 0.132, 0.909): 1 Co at 2.00 Å, 4 Eu at 2.29–3.11 Å
   O (0.752, 0.044, 0.450): 1 Co at 1.90 Å, 3 Eu at 2.24–2.41 Å

* * *

Crystal structures of CoEuO3 (±3 kJ/mol)

1) Pm-3m, 51.1 Å³ per formula unit, relative energy 77.5 kJ/mol
   Eu: 12 O at 2.62 Å
   Co: 6 O at 1.86 Å
   O: 2 Co at 1.86 Å, 4 Eu at 2.62 Å

2) Pnma, 52.1 Å³ per formula unit, relative energy 0.0 kJ/mol
   Eu: 10 O at 2.26–3.16 Å
   Co: 6 O at 1.91–1.94 Å
   O: 2 Co at 1.94 Å, 3 Eu at 2.30–2.57 Å
   O: 2 Co at 1.91 Å, 4 Eu at 2.26–3.16 Å